# Relaxed crystal structure (calculated, machine-learned potential, ±0.03 eV/atom)

### EuO2
Space group P4/nmm (No. 129), 6 atoms in the conventional cell, origin choice 2
Cell: a = 3.335 Å, c = 6.519 Å
Eu ×2 at 0.2500 0.2500 0.2742
O ×2 at 0.2500 0.7500 0.0000
O ×2 at 0.2500 0.2500 0.6343
Volume 36.2 Å³ per formula unit, formation energy -2.608 eV/atom
Same arrangement of atoms: PmS2, HoS2, CeS2, LaSe2